Crystal structures of MgCo2MnO6 (calculated, ±1.5 kcal/mol)

1) Cm, 96.1 Å³ per formula unit, energy above the lowest 0.0 kcal/mol; a = 12.327 Å, b = 2.838 Å, c = 5.675 Å, β = 104.5 °
   Mg: 6 O at 2.03–2.09 Å
   Mn: 6 O at 1.85–1.96 Å
   Co: 6 O at 1.86–1.95 Å
   O: 1 to 3 Co at 1.86–1.95 Å, 0 to 2 Mn at 1.85–1.96 Å, 0 to 2 Mg at 2.03–2.09 Å
2) Cm, 97.2 Å³ per formula unit, energy above the lowest 4.8 kcal/mol; a = 10.809 Å, b = 2.824 Å, c = 6.673 Å, β = 107.3 °
   Mg: 6 O at 2.05–2.12 Å
   Mn: 6 O at 1.84–2.01 Å
   Co: 6 O at 1.85–2.02 Å
   O: 0 to 2 Mn at 1.84–2.01 Å, 1 to 3 Co at 1.85–2.02 Å, 0 to 2 Mg at 2.05–2.12 Å
3) C2/m, 97.2 Å³ per formula unit, energy above the lowest 2.3 kcal/mol; a = 10.741 Å, b = 2.826 Å, c = 6.716 Å, β = 107.4 °
   Mg: 6 O at 2.06–2.11 Å
   Mn: 6 O at 1.89–1.93 Å
   Co: 6 O at 1.87–1.96 Å
   O: 0 to 2 Mn at 1.89–1.93 Å, 1 to 3 Co at 1.87–1.96 Å, 0 to 2 Mg at 2.06–2.11 Å
4) C2/m, 97.7 Å³ per formula unit, energy above the lowest 11.8 kcal/mol; a = 12.072 Å, b = 2.853 Å, c = 5.879 Å, β = 105.3 °
   Mg: 6 O at 1.99–2.14 Å
   Mn: 6 O at 1.86–1.96 Å
   Co: 6 O at 1.88–1.93 Å
   O: 0 to 2 Mn at 1.86–1.96 Å, 1 to 3 Co at 1.88–1.93 Å, 0 to 2 Mg at 1.99–2.14 Å